## Crystal structure (computed, ±0.03 eV per atom)

Ba3PbFe4P8O28
Space group P1 (No. 1), 44 atoms in the conventional cell
Cell: a = 5.485 Å, b = 8.355 Å, c = 12.784 Å, α = 90.60 °, β = 91.15 °, γ = 90.17 °
Ba ×1 at 0.7804 0.6432 0.2166
Ba ×1 at 0.7206 0.1442 0.2835
Ba ×1 at 0.2207 0.3523 0.7812
Fe ×1 at 0.8182 0.6553 0.8906
Fe ×1 at 0.3153 0.8468 0.3945
Fe ×1 at 0.1883 0.3430 0.1072
Fe ×1 at 0.6805 0.1554 0.6100
P ×1 at 0.7552 0.0401 0.8378
P ×1 at 0.2551 0.4556 0.3419
P ×1 at 0.2449 0.9529 0.1590
P ×1 at 0.7436 0.5525 0.6598
P ×1 at 0.3172 0.6902 0.0139
P ×1 at 0.8118 0.8109 0.5174
P ×1 at 0.6906 0.3057 0.9826
P ×1 at 0.1825 0.1950 0.4862
Pb ×1 at 0.2875 0.8454 0.7184
O ×1 at 0.2005 0.6713 0.9055
O ×1 at 0.7019 0.8285 0.4080
O ×1 at 0.8053 0.3256 0.0913
O ×1 at 0.3003 0.1817 0.5939
O ×1 at 0.5905 0.6641 0.0176
O ×1 at 0.0859 0.8377 0.5247
O ×1 at 0.4163 0.3283 0.9793
O ×1 at 0.9090 0.1681 0.4832
O ×1 at 0.4895 0.5854 0.6985
O ×1 at 0.9878 0.9257 0.1931
O ×1 at 0.5118 0.4273 0.3075
O ×1 at 0.0108 0.0609 0.7989
O ×1 at 0.6790 0.8673 0.8523
O ×1 at 0.1911 0.6307 0.3556
O ×1 at 0.3109 0.1278 0.1467
O ×1 at 0.7971 0.3760 0.6486
O ×1 at 0.7450 0.1231 0.9515
O ×1 at 0.2275 0.3778 0.4549
O ×1 at 0.2706 0.8733 0.0452
O ×1 at 0.7633 0.6270 0.5458
O ×1 at 0.5657 0.1224 0.7681
O ×1 at 0.0676 0.3766 0.2681
O ×1 at 0.4317 0.8748 0.2322
O ×1 at 0.9399 0.6308 0.7301
O ×1 at 0.1920 0.5881 0.0958
O ×1 at 0.6761 0.9108 0.5983
O ×1 at 0.8139 0.4091 0.9009
O ×1 at 0.3070 0.0913 0.4038
Volume 585.7 Å³ per formula unit, formation energy -113.69 eV per formula unit